Relaxed crystal structure (computed, from a machine-learned potential, ±1.2 kcal/mol per atom)

LaCeIn6
Space group P4/mmm (No. 123), 8 atoms in the conventional cell
Cell: a = 4.682 Å, c = 9.360 Å
La ×1 at 0.0000 0.0000 0.5000; neighbours 12 In at 3.31–3.33 Å, 2 Ce at 4.68 Å, 4 La at 4.68 Å
Ce ×1 at 0.0000 0.0000 0.0000; neighbours 12 In at 3.29–3.31 Å, 2 La at 4.68 Å, 4 Ce at 4.68 Å
In ×1 at 0.5000 0.5000 0.0000; neighbours 8 In at 3.29 Å, 4 Ce at 3.31 Å
In ×1 at 0.5000 0.5000 0.5000; neighbours 4 La at 3.31 Å, 8 In at 3.33 Å
In ×4 at 0.5000 0.0000 0.2471; neighbours 8 In at 3.29–3.33 Å, 2 Ce at 3.29 Å, 2 La at 3.33 Å
Volume 205.2 Å³ per formula unit, formation energy -109 kcal/mol
Same arrangement of atoms: UZrAl6, PuUSn6, LaCeSn6, LaEuPd6